Crystal structure (calculated, from a machine-learned potential, ±0.05 eV per atom)

HTeO3
Space group Pna2_1 (No. 33), 40 atoms in the conventional cell
Cell: a = 11.870 Å, b = 7.988 Å, c = 4.734 Å
Te ×4 at 0.3950 0.9372 0.9789; neighbours 6 O at 1.88–1.96 Å
Te ×4 at 0.1122 0.8298 0.8503; neighbours 4 O at 1.90–2.14 Å
H ×4 at 0.1290 0.0423 0.4981; neighbours 1 O at 0.97 Å
H ×4 at 0.3080 0.8319 0.4139; neighbours 1 O at 0.99 Å
O ×4 at 0.2723 0.9308 0.7293; neighbours 2 Te at 1.88–2.14 Å
O ×4 at 0.0745 0.9521 0.5187; neighbours 1 H at 0.97 Å, 1 Te at 1.90 Å
O ×4 at 0.6677 0.8705 0.6730; neighbours 2 Te at 1.92 Å
O ×4 at 0.5262 0.9136 0.2260; neighbours 2 Te at 1.93–1.96 Å
O ×4 at 0.4563 0.7528 0.7820; neighbours 2 Te at 1.89–1.99 Å
O ×4 at 0.3136 0.7897 0.2185; neighbours 1 H at 0.99 Å, 1 Te at 1.90 Å
Volume 56.1 Å³ per formula unit, formation energy −5.36 eV per formula unit

---

Crystal structures (±5 kJ/mol per atom)

HgH4C2N6S2Cl2
Space group P2_1/c (No. 14), 68 atoms in the conventional cell
Cell: a = 15.462 Å, b = 14.524 Å, c = 6.457 Å, β = 90.10 °
Hg ×4 at 0.7499 0.0006 0.6579
H ×4 at 0.8176 0.2772 0.6191; neighbours 1 Cl at 1.30 Å
H ×4 at 0.3176 0.2227 0.8812; neighbours 1 Cl at 1.30 Å
H ×4 at 0.1292 0.2844 0.5421; neighbours 1 N at 1.01 Å
H ×4 at 0.6291 0.2158 0.9577; neighbours 1 N at 1.01 Å
C ×4 at 0.0125 0.2254 0.6227; neighbours 1 N at 1.19 Å, 1 S at 1.59 Å
C ×4 at 0.5123 0.2748 0.8765; neighbours 1 N at 1.19 Å, 1 S at 1.59 Å
S ×4 at 0.9264 0.1665 0.6387; neighbours 1 C at 1.59 Å
S ×4 at 0.4261 0.3336 0.8598; neighbours 1 C at 1.59 Å
N ×4 at 0.9056 0.5244 0.6841; neighbours 1 N at 1.10 Å
N ×4 at 0.4057 0.9755 0.8154; neighbours 1 N at 1.10 Å
N ×4 at 0.9366 0.4567 0.6679; neighbours 1 N at 1.10 Å
N ×4 at 0.4368 0.0431 0.8308; neighbours 1 N at 1.10 Å
N ×4 at 0.0764 0.2707 0.6290; neighbours 1 H at 1.01 Å, 1 C at 1.19 Å
N ×4 at 0.5762 0.2295 0.8707; neighbours 1 H at 1.01 Å, 1 C at 1.19 Å
Cl ×4 at 0.7473 0.8327 0.1478; neighbours 1 H at 1.30 Å
Cl ×4 at 0.2474 0.6677 0.3516; neighbours 1 H at 1.30 Å
Volume 362.5 Å³ per formula unit, formation energy -33 kJ/mol

TlHoS2O9
Space group P2_1/c (No. 14), 52 atoms in the conventional cell
Cell: a = 9.173 Å, b = 8.961 Å, c = 9.773 Å, β = 121.50 °
Ho ×4 at 0.7605 0.2892 0.8040; neighbours 9 O at 2.13–3.07 Å
Tl ×4 at 0.2293 0.3937 0.5230; neighbours 7 O at 1.95–2.76 Å
S ×4 at 0.9873 0.1164 0.6444; neighbours 4 O at 1.46–1.48 Å
S ×4 at 0.4715 0.1731 0.8823; neighbours 4 O at 1.45–1.50 Å
O ×4 at 0.6676 0.7303 0.5947; neighbours 1 S at 1.50 Å, 1 Tl at 2.14 Å
O ×4 at 0.9850 0.2075 0.7695; neighbours 1 S at 1.48 Å, 1 Ho at 2.37 Å, 1 Tl at 2.49 Å
O ×4 at 0.4709 0.2653 0.7559; neighbours 1 S at 1.48 Å, 1 Ho at 2.45 Å, 1 Tl at 2.48 Å
O ×4 at 0.6375 0.3018 0.5297; neighbours 1 S at 1.47 Å, 2 Ho at 2.30–3.07 Å
O ×4 at 0.7962 0.0573 0.8596; neighbours 1 Tl at 1.95 Å, 1 Ho at 2.13 Å
O ×4 at 0.0431 0.2082 0.5535; neighbours 1 S at 1.48 Å, 1 Ho at 2.46 Å, 1 Tl at 2.51 Å
O ×4 at 0.8166 0.0630 0.5239; neighbours 1 S at 1.46 Å, 1 Ho at 2.34 Å
O ×4 at 0.1067 0.9942 0.7311; neighbours 1 S at 1.46 Å, 1 Ho at 2.33 Å, 1 Tl at 2.66 Å
O ×4 at 0.5519 0.5170 0.6639; neighbours 1 S at 1.45 Å, 1 Ho at 2.64 Å, 1 Tl at 2.76 Å
Volume 171.3 Å³ per formula unit, formation energy -2361 kJ/mol

CoNiO2
Space group P4/mmm (No. 123), 4 atoms in the conventional cell
Cell: a = 2.971 Å, c = 4.206 Å
Co ×1 at 0.5000 0.5000 0.5000; neighbours 6 O at 2.10 Å
Ni ×1 at 0.0000 0.0000 0.0000; neighbours 6 O at 2.10 Å
O ×1 at 0.5000 0.5000 0.0000; neighbours 4 Ni at 2.10 Å, 2 Co at 2.10 Å
O ×1 at 0.0000 0.0000 0.5000; neighbours 4 Co at 2.10 Å, 2 Ni at 2.10 Å
Volume 37.1 Å³ per formula unit, formation energy -467 kJ/mol
Same arrangement of atoms: Sm2SbS, LiEuS2, U2PS, CaPbSe2